## Crystal structure (computed, ±1.2 kcal/mol per atom)

### KZrH2OF5
Space group P2_1/c (No. 14), 80 atoms in the conventional cell
Cell: a = 7.568 Å, b = 11.962 Å, c = 10.989 Å, β = 99.28 °
K ×4 at 0.2970 0.9608 0.3537; neighbours 8 F at 2.58–3.39 Å, 2 O at 2.83–3.38 Å
K ×4 at 0.7959 0.4766 0.6198; neighbours 10 F at 2.61–3.22 Å
Zr ×4 at 0.4769 0.7348 0.6221; neighbours 7 F at 2.00–2.29 Å, 1 O at 2.29 Å
Zr ×4 at 0.9700 0.2438 0.8912; neighbours 7 F at 2.00–2.27 Å, 1 O at 2.29 Å
H ×4 at 0.7514 0.8586 0.4529; neighbours 1 O at 0.97 Å
H ×4 at 0.0864 0.1428 0.6212; neighbours 1 O at 0.98 Å
H ×4 at 0.2435 0.3406 0.7048; neighbours 1 O at 0.97 Å
H ×4 at 0.5810 0.6491 0.3540; neighbours 1 O at 0.98 Å
O ×4 at 0.6272 0.6553 0.2759; neighbours 2 H at 0.97 Å, 1 Zr at 2.29 Å, 1 K at 2.83 Å
O ×4 at 0.8810 0.8595 0.4612; neighbours 2 H at 0.97 Å, 1 Zr at 2.29 Å, 1 K at 3.38 Å
F ×4 at 0.4364 0.3836 0.2546; neighbours 1 Zr at 2.00 Å, 2 K at 2.67–2.93 Å
F ×4 at 0.9889 0.1428 0.7466; neighbours 1 Zr at 2.02 Å, 2 K at 2.58–2.83 Å
F ×4 at 0.7529 0.7219 0.6135; neighbours 2 Zr at 2.11 Å, 1 K at 2.95 Å
F ×4 at 0.7495 0.3763 0.3836; neighbours 2 Zr at 2.16–2.19 Å, 2 K at 2.77–2.83 Å
F ×4 at 0.0309 0.3776 0.7949; neighbours 1 Zr at 2.01 Å, 2 K at 2.68–2.79 Å
F ×4 at 0.4884 0.8636 0.9754; neighbours 1 Zr at 2.01 Å, 2 K at 2.61–3.22 Å
F ×4 at 0.7801 0.2020 0.4963; neighbours 2 Zr at 2.09–2.29 Å, 1 K at 2.68 Å
F ×4 at 0.4632 0.3710 0.9736; neighbours 1 Zr at 2.03 Å, 2 K at 2.61–2.63 Å
F ×4 at 0.0532 0.3688 0.5228; neighbours 1 Zr at 2.00 Å, 2 K at 2.69–2.79 Å
F ×4 at 0.2896 0.7022 0.2273; neighbours 2 Zr at 2.11–2.27 Å, 2 K at 2.86–3.39 Å
Volume 122.7 Å³ per formula unit, formation energy -690 kcal/mol

* * *

## Polymorphs of KMg14Zr (±2 kcal/mol)

a) P-6m2, 386.3 Å³ per formula unit, relative energy 9.3 kcal/mol; a = 6.563 Å, c = 10.355 Å
   K (0.000, 0.000, 0.500): 12 Mg at 3.28–3.33 Å
   Mg (1.000, 0.500, 0.000): 10 Mg at 3.09–3.28 Å, 2 Zr at 3.28 Å
   Mg (0.009, 0.505, 0.500): 10 Mg at 3.19–3.37 Å, 2 K at 3.28 Å
   Mg (0.168, 0.832, 0.236): 10 Mg at 3.09–3.30 Å, 1 Zr at 3.10 Å, 1 K at 3.33 Å
   Mg (0.667, 0.333, 0.253): 12 Mg at 3.21–3.29 Å
   Zr (0.000, 0.000, 0.000): 12 Mg at 3.10–3.28 Å
b) P4/mmm, 383.9 Å³ per formula unit, relative energy 0.0 kcal/mol; a = 6.697 Å, c = 8.559 Å
   K (0.500, 0.500, 0.500): 14 Mg at 3.35–4.28 Å
   Mg (0.000, 0.000, 0.000): 12 Mg at 3.04–3.35 Å
   Mg (0.500, 0.500, 0.000): 12 Mg at 3.25–3.35 Å, 2 K at 4.28 Å
   Mg (0.500, 0.000, 0.500): 8 Mg at 3.25 Å, 2 K at 3.35 Å, 2 Zr at 3.35 Å
   Mg (0.500, 0.000, 0.000): 12 Mg at 3.14–3.35 Å
   Mg (0.235, 0.765, 0.759): 8 Mg at 3.04–3.25 Å, 1 Zr at 3.14 Å, 1 K at 3.35 Å
   Zr (0.000, 0.000, 0.500): 12 Mg at 3.14–3.35 Å

* * *

## Crystal structure (±3 kJ/mol per atom)

KLaFeZrO6
Space group F-43m (No. 216), 40 atoms in the conventional cell
Cell: a = 7.846 Å
K ×4 at 0.0000 0.0000 0.0000
La ×4 at 0.0000 0.0000 0.5000
Zr ×4 at 0.2500 0.7500 0.7500
Fe ×4 at 0.2500 0.2500 0.7500
O ×24 at 0.4888 0.2500 0.7500
Volume 120.8 Å³ per formula unit, formation energy -2626 kJ/mol

* * *

## Crystal structures (±0.05 eV/atom)

NaLaZrP2SO12
Space group Cc (No. 9), 72 atoms in the conventional cell
Cell: a = 15.884 Å, b = 9.070 Å, c = 9.477 Å, β = 123.69 °
Na ×4; neighbours 6 O at 2.30–2.99 Å
La ×4; neighbours 6 O at 2.31–2.46 Å
Zr ×4; neighbours 6 O at 2.02–2.17 Å
P ×4; neighbours 4 O at 1.51–1.55 Å
P ×4; neighbours 4 O at 1.51–1.55 Å
S ×4; neighbours 4 O at 1.45–1.49 Å
O ×4; neighbours 1 P at 1.55 Å, 1 Zr at 2.02 Å
O ×4; neighbours 1 S at 1.48 Å, 1 Zr at 2.17 Å
O ×4; neighbours 1 P at 1.55 Å, 1 Zr at 2.10 Å, 1 Na at 2.55 Å
O ×4; neighbours 1 P at 1.51 Å, 1 La at 2.31 Å
O ×4; neighbours 1 P at 1.51 Å, 1 La at 2.33 Å, 1 Na at 2.41 Å
O ×4; neighbours 1 S at 1.45 Å, 1 La at 2.41 Å
O ×4; neighbours 1 P at 1.55 Å, 1 Zr at 2.03 Å, 1 Na at 2.99 Å
O ×4; neighbours 1 P at 1.55 Å, 1 Zr at 2.09 Å, 1 Na at 2.31 Å
O ×4; neighbours 1 S at 1.49 Å, 1 Zr at 2.13 Å
O ×4; neighbours 1 P at 1.52 Å, 1 Na at 2.30 Å, 1 La at 2.38 Å
O ×4; neighbours 1 S at 1.45 Å, 1 La at 2.46 Å
O ×4; neighbours 1 P at 1.52 Å, 1 La at 2.35 Å, 1 Na at 2.43 Å
Volume 284.0 Å³ per formula unit, formation energy -2.783 eV/atom

Mn3AsN
Space group Pm-3m (No. 221), 5 atoms in the conventional cell
Cell: a = 4.078 Å
Mn ×3; neighbours 2 N at 2.04 Å, 4 As at 2.88 Å
As ×1; neighbours 12 Mn at 2.88 Å
N ×1; neighbours 6 Mn at 2.04 Å
Volume 67.8 Å³ per formula unit, formation energy -0.316 eV/atom
Same arrangement of atoms: SrTcO3, CsSmO3, TlAgCl3, CsHgF3

Ba4SrSn5O15
Space group P4/mmm (No. 123), 25 atoms in the conventional cell
Cell: a = 4.087 Å, c = 20.431 Å
Ba ×2; neighbours 12 O at 2.89–2.91 Å
Ba ×2; neighbours 12 O at 2.89 Å
Sr ×1; neighbours 12 O at 2.84–2.89 Å
Sn ×2; neighbours 6 O at 2.00–2.05 Å
Sn ×2; neighbours 6 O at 2.04 Å
Sn ×1; neighbours 6 O at 2.04 Å
O ×1; neighbours 2 Sn at 2.00 Å, 4 Sr at 2.89 Å
O ×2; neighbours 2 Sn at 2.05 Å, 4 Ba at 2.89 Å
O ×2; neighbours 2 Sn at 2.05 Å, 4 Ba at 2.89 Å
O ×4; neighbours 2 Sn at 2.04 Å, 2 Sr at 2.84 Å, 2 Ba at 2.91 Å
O ×4; neighbours 2 Sn at 2.04 Å, 4 Ba at 2.90 Å
O ×2; neighbours 2 Sn at 2.04 Å, 4 Ba at 2.90 Å
Volume 341.2 Å³ per formula unit, formation energy -2.591 eV/atom
Same arrangement of atoms: Ba4CaZr5O15

* * *

## Crystal structure (±3 kJ/mol per atom)

### NaLaZrSiS2O12
Space group Cc (No. 9), 216 atoms in the conventional cell
Cell: a = 15.963 Å, b = 9.205 Å, c = 23.546 Å, β = 90.12 °
Na ×4 at 0.0309 0.8079 0.4856; neighbours 6 O at 2.30–2.82 Å
Na ×4 at 0.1790 0.2966 0.8200; neighbours 5 O at 2.26–2.64 Å
Na ×4 at 0.4208 0.1332 0.1520; neighbours 6 O at 2.28–2.80 Å
La ×4 at 0.4973 0.4887 0.6370; neighbours 6 O at 2.25–2.47 Å
La ×4 at 0.1610 0.5035 0.9677; neighbours 6 O at 2.19–2.47 Å
La ×4 at 0.3343 0.9960 0.3026; neighbours 6 O at 2.26–2.48 Å
Zr ×4 at 0.0051 0.9934 0.3532; neighbours 6 O at 1.95–2.23 Å
Zr ×4 at 0.1551 0.4935 0.6856; neighbours 6 O at 1.94–2.23 Å
Zr ×4 at 0.3296 0.0049 0.0194; neighbours 6 O at 1.96–2.17 Å
Si ×4 at 0.0149 0.7214 0.2498; neighbours 4 O at 1.59–1.66 Å
Si ×4 at 0.0123 0.6083 0.5811; neighbours 4 O at 1.60–1.66 Å
Si ×4 at 0.1812 0.1104 0.9163; neighbours 4 O at 1.59–1.66 Å
S ×4 at 0.3470 0.6006 0.2524; neighbours 4 O at 1.45–1.48 Å
S ×4 at 0.1303 0.1773 0.2531; neighbours 4 O at 1.45–1.49 Å
S ×4 at 0.1857 0.2152 0.5859; neighbours 4 O at 1.44–1.49 Å
S ×4 at 0.2905 0.6675 0.5856; neighbours 4 O at 1.45–1.49 Å
S ×4 at 0.3552 0.7258 0.9201; neighbours 4 O at 1.44–1.49 Å
S ×4 at 0.4590 0.1772 0.9186; neighbours 4 O at 1.46–1.49 Å
O ×4 at 0.0298 0.8218 0.3071; neighbours 1 Si at 1.65 Å, 1 Zr at 1.96 Å, 1 Na at 2.64 Å
O ×4 at 0.3927 0.5234 0.2978; neighbours 1 S at 1.47 Å, 1 Zr at 2.23 Å
O ×4 at 0.0758 0.1422 0.3027; neighbours 1 S at 1.49 Å, 1 Zr at 2.14 Å
O ×4 at 0.4980 0.6836 0.6945; neighbours 1 Si at 1.59 Å, 1 La at 2.25 Å, 1 Na at 2.32 Å
O ×4 at 0.0979 0.8932 0.7027; neighbours 1 S at 1.45 Å, 1 La at 2.39 Å
O ×4 at 0.4014 0.3714 0.7043; neighbours 1 S at 1.45 Å, 1 La at 2.45 Å
O ×4 at 0.1992 0.3120 0.6358; neighbours 1 S at 1.49 Å, 1 Zr at 2.16 Å
O ×4 at 0.0594 0.5374 0.6375; neighbours 1 Si at 1.66 Å, 1 Zr at 1.94 Å, 1 Na at 2.74 Å
O ×4 at 0.2318 0.6368 0.6321; neighbours 1 S at 1.47 Å, 1 Zr at 2.20 Å
O ×4 at 0.1596 0.6998 0.0374; neighbours 1 S at 1.44 Å, 1 La at 2.44 Å
O ×4 at 0.2682 0.4106 0.0344; neighbours 1 S at 1.45 Å, 1 La at 2.47 Å
O ×4 at 0.0674 0.4118 0.0250; neighbours 1 Si at 1.60 Å, 1 La at 2.19 Å, 1 Na at 2.30 Å
O ×4 at 0.3748 0.8288 0.9673; neighbours 1 S at 1.49 Å, 1 Zr at 2.16 Å, 1 Na at 2.82 Å
O ×4 at 0.2325 0.0443 0.9704; neighbours 1 Si at 1.63 Å, 1 Zr at 1.96 Å
O ×4 at 0.4060 0.1509 0.9694; neighbours 1 S at 1.49 Å, 1 Zr at 2.17 Å
O ×4 at 0.3371 0.1980 0.3680; neighbours 1 S at 1.44 Å, 1 La at 2.41 Å
O ×4 at 0.4351 0.9236 0.3737; neighbours 1 S at 1.46 Å, 1 La at 2.41 Å
O ×4 at 0.2292 0.9126 0.3580; neighbours 1 Si at 1.59 Å, 1 La at 2.26 Å, 1 Na at 2.27 Å
O ×4 at 0.4323 0.3629 0.4133; neighbours 1 S at 1.49 Å, 1 Zr at 2.19 Å, 1 Na at 2.37 Å
O ×4 at 0.4445 0.6720 0.3995; neighbours 1 S at 1.48 Å, 1 Zr at 2.20 Å
O ×4 at 0.0892 0.9724 0.4127; neighbours 1 Si at 1.66 Å, 1 Zr at 1.95 Å, 1 Na at 2.47 Å
O ×4 at 0.1243 0.1035 0.5990; neighbours 1 S at 1.45 Å, 1 La at 2.46 Å
O ×4 at 0.4950 0.2797 0.5860; neighbours 1 Si at 1.61 Å, 1 La at 2.27 Å, 1 Na at 2.45 Å
O ×4 at 0.3761 0.6322 0.6034; neighbours 1 S at 1.47 Å, 1 La at 2.47 Å, 1 Na at 2.54 Å
O ×4 at 0.1058 0.3632 0.7419; neighbours 1 Si at 1.66 Å, 1 Zr at 1.96 Å, 1 Na at 2.26 Å
O ×4 at 0.1278 0.6635 0.7456; neighbours 1 S at 1.48 Å, 1 Zr at 2.15 Å
O ×4 at 0.2743 0.4885 0.7353; neighbours 1 S at 1.48 Å, 1 Zr at 2.23 Å
O ×4 at 0.2863 0.6324 0.9361; neighbours 1 S at 1.45 Å, 1 La at 2.44 Å
O ×4 at 0.1592 0.2816 0.9235; neighbours 1 Si at 1.62 Å, 1 La at 2.29 Å, 2 Na at 2.46–2.65 Å
O ×4 at 0.0472 0.6582 0.9326; neighbours 1 S at 1.46 Å, 1 La at 2.45 Å
O ×4 at 0.2675 0.8553 0.0738; neighbours 1 S at 1.49 Å, 1 Zr at 2.13 Å
O ×4 at 0.2881 0.1730 0.0758; neighbours 1 S at 1.49 Å, 1 Zr at 2.15 Å, 1 Na at 2.80 Å
O ×4 at 0.4255 0.9844 0.0746; neighbours 1 Si at 1.63 Å, 1 Zr at 2.02 Å, 1 Na at 2.28 Å
O ×4 at 0.4407 0.1043 0.2542; neighbours 1 Si at 1.61 Å, 1 La at 2.28 Å, 1 Na at 2.44 Å
O ×4 at 0.3145 0.7387 0.2750; neighbours 1 S at 1.47 Å, 1 Na at 2.43 Å, 1 La at 2.48 Å
O ×4 at 0.2160 0.1322 0.2637; neighbours 1 S at 1.45 Å, 1 La at 2.44 Å
Volume 288.3 Å³ per formula unit, formation energy -4507 kJ/mol

* * *

## Crystal structures (±0.03 eV per atom)

Na5La3ZrSi3S3O24
Space group P1 (No. 1), 117 atoms in the conventional cell
Cell: a = 8.976 Å, b = 8.996 Å, c = 23.095 Å, α = 88.45 °, β = 89.26 °, γ = 62.54 °
Na: neighbours 5 to 9 O at 2.15–3.04 Å
La: neighbours 7 to 8 O at 2.27–3.20 Å
Zr: neighbours 6 O at 1.97–2.37 Å
Si: neighbours 4 O at 1.57–1.70 Å
S: neighbours 4 O at 1.45–1.51 Å
O: neighbours 0 to 1 S at 1.45–1.51 Å, 0 to 2 La at 2.27–3.20 Å, 0 to 3 Na at 2.15–3.04 Å, 0 to 1 Si at 1.57–1.70 Å, 0 to 1 Zr at 1.97–2.37 Å
Volume 551.4 Å³ per formula unit, formation energy -106.24 eV per formula unit

Na14La4Zr4Si9S3O48
Space group P1 (No. 1), 246 atoms in the conventional cell
Cell: a = 9.308 Å, b = 15.979 Å, c = 22.128 Å, α = 90.02 °, β = 90.01 °, γ = 90.08 °
Na: neighbours 4 to 8 O at 2.14–3.05 Å
La: neighbours 7 to 9 O at 2.26–3.39 Å
Zr: neighbours 6 O at 1.94–2.44 Å
Si: neighbours 4 O at 1.59–1.68 Å
S: neighbours 4 O at 1.45–1.51 Å
O: neighbours 0 to 1 Si at 1.59–1.68 Å, 0 to 4 Na at 2.14–3.05 Å, 0 to 2 La at 2.26–3.39 Å, 0 to 1 S at 1.45–1.51 Å, 0 to 1 Zr at 1.94–2.44 Å
Volume 1097.0 Å³ per formula unit, formation energy -236.50 eV per formula unit

Na6La4Zr4Si5S7O48
Space group P1 (No. 1), 222 atoms in the conventional cell
Cell: a = 9.007 Å, b = 15.591 Å, c = 23.039 Å, α = 90.31 °, β = 90.46 °, γ = 90.51 °
Na: neighbours 5 to 8 O at 2.23–3.05 Å
La: neighbours 7 to 9 O at 2.19–3.28 Å
Zr: neighbours 6 O at 1.90–2.40 Å
Si: neighbours 4 O at 1.58–1.67 Å
S: neighbours 4 O at 1.44–1.50 Å
O: neighbours 0 to 1 S at 1.44–1.50 Å, 0 to 2 La at 2.19–3.28 Å, 0 to 1 Zr at 1.90–2.40 Å, 0 to 1 Si at 1.58–1.67 Å, 0 to 2 Na at 2.23–3.05 Å
Volume 1078.4 Å³ per formula unit, formation energy -198.13 eV per formula unit

* * *

## Polymorphs of Mg6LaZr (±1.2 kcal/mol)

1) P4/mmm, 196.3 Å³ per formula unit, energy above the lowest 1.5 kcal/mol
   La: 12 Mg at 3.26–3.36 Å, 4 Zr at 4.61 Å, 2 La at 4.62 Å
   Mg: 2 Zr at 3.26 Å, 2 La at 3.26 Å, 8 Mg at 3.26 Å
   Mg: 8 Mg at 3.08–3.45 Å, 2 Zr at 3.17 Å, 2 La at 3.36 Å
   Zr: 12 Mg at 3.17–3.26 Å, 4 La at 4.61 Å

2) P-6m2, 192.5 Å³ per formula unit, energy above the lowest 0.0 kcal/mol
   La: 12 Mg at 3.24–3.29 Å, 6 Zr at 4.58 Å, 2 La at 5.12 Å
   Mg: 8 Mg at 3.16–3.43 Å, 2 La at 3.24 Å, 2 Zr at 3.29 Å
   Mg: 2 Zr at 3.16 Å, 8 Mg at 3.18–3.38 Å, 2 La at 3.29 Å
   Zr: 12 Mg at 3.16–3.29 Å, 6 La at 4.58 Å

* * *

## Crystal structure (±3 kJ/mol per atom)

### LiZrO2
Space group I4_1/amd (No. 141), 16 atoms in the conventional cell, origin choice 2
Cell: a = 4.289 Å, c = 8.818 Å
Li ×4 at 0.0000 0.2500 0.3750
Zr ×4 at 0.5000 0.7500 0.3750
O ×8 at 0.0000 0.2500 0.1313
Volume 40.6 Å³ per formula unit, formation energy -1119 kJ/mol
Same arrangement of atoms: U2PS, Ba2NF, MgTaN2, YbPrO2

* * *

## Polymorphs of Li2Zr2O5 (±6 kJ/mol)

1) Pnna, 123.2 Å³ per formula unit, relative energy 99.6 kJ/mol
   Li: 3 O at 1.85–2.21 Å
   Zr: 6 O at 1.98–2.27 Å
   O: 2 to 3 Zr at 1.98–2.27 Å, 0 to 4 Li at 1.85–2.21 Å
2) P2_1/c, 98.2 Å³ per formula unit, relative energy 0.0 kJ/mol
   Li: 4 to 5 O at 1.91–2.24 Å
   Zr: 6 to 7 O at 1.90–2.54 Å
   O: 1 to 4 Zr at 1.90–2.54 Å, 0 to 4 Li at 1.91–2.24 Å
3) C2/c, 101.5 Å³ per formula unit, relative energy 1.1 kJ/mol
   Li: 4 O at 1.99–2.09 Å
   Zr: 6 O at 2.03–2.16 Å
   O: 2 to 3 Zr at 2.03–2.16 Å, 1 to 2 Li at 1.99–2.09 Å

* * *

## Polymorphs of LiZr2O4 (±1.1 kcal/mol)

1) Fd-3m, 90.9 Å³ per formula unit, relative energy 13.3 kcal/mol; a = 8.994 Å
   Li: 4 O at 2.15 Å
   Zr: 6 O at 2.14 Å
   O: 3 Zr at 2.14 Å, 1 Li at 2.15 Å

2) Pmc2_1, 81.3 Å³ per formula unit, relative energy 0.0 kcal/mol; a = 6.214 Å, b = 4.989 Å, c = 10.489 Å
   Li: 4 O at 1.80–1.98 Å
   Zr: 6 O at 2.05–2.40 Å
   O: 1 Li at 1.80–1.98 Å, 3 Zr at 2.05–2.40 Å